# Crystal structure (computed, machine-learned potential, ±3 kJ/mol per atom)

Na3P3N3O7
Space group P1 (No. 1), 32 atoms in the conventional cell
Cell: a = 7.984 Å, b = 7.990 Å, c = 8.149 Å, α = 109.14 °, β = 107.46 °, γ = 105.42 °
Na ×1 at 0.8914 0.6385 0.5538; neighbours 5 O at 2.23–2.95 Å, 2 N at 2.51–3.10 Å
Na ×1 at 0.3644 0.1060 0.4499; neighbours 5 O at 2.27–2.93 Å, 2 N at 2.52–3.10 Å
Na ×1 at 0.1259 0.3642 0.4593; neighbours 7 O at 2.28–3.03 Å
Na ×1 at 0.6184 0.8817 0.5532; neighbours 7 O at 2.33–3.02 Å
Na ×1 at 0.9747 0.0317 0.9987; neighbours 6 O at 2.39–2.47 Å
Na ×1 at 0.3775 0.6309 0.0095; neighbours 4 O at 2.38–2.96 Å, 4 N at 2.63–2.84 Å
P ×1 at 0.6286 0.5614 0.7868; neighbours 2 O at 1.48–1.50 Å, 2 N at 1.67 Å
P ×1 at 0.4436 0.3690 0.2150; neighbours 2 O at 1.49–1.50 Å, 2 N at 1.67 Å
P ×1 at 0.8997 0.3654 0.7883; neighbours 2 O at 1.49 Å, 2 N at 1.67 Å
P ×1 at 0.6394 0.0988 0.2141; neighbours 2 O at 1.48 Å, 2 N at 1.68 Å
P ×1 at 0.3396 0.0361 0.8489; neighbours 2 O at 1.49 Å, 2 N at 1.68 Å
P ×1 at 0.9564 0.6755 0.1514; neighbours 2 O at 1.49 Å, 2 N at 1.67 Å
N ×1 at 0.4717 0.9612 0.9876; neighbours 2 P at 1.68 Å, 1 Na at 2.63 Å
N ×1 at 0.0336 0.5377 0.0144; neighbours 2 P at 1.67 Å, 1 Na at 2.66 Å
N ×1 at 0.6845 0.3732 0.6996; neighbours 2 P at 1.68 Å, 2 Na at 2.52–3.10 Å
N ×1 at 0.6292 0.3154 0.3043; neighbours 2 P at 1.67 Å, 2 Na at 2.51–3.10 Å
N ×1 at 0.3682 0.2635 0.9761; neighbours 2 P at 1.68 Å, 1 Na at 2.84 Å
N ×1 at 0.7327 0.6467 0.0256; neighbours 2 P at 1.67 Å, 1 Na at 2.77 Å
O ×1 at 0.2761 0.6682 0.4498; neighbours 2 Na at 2.44–2.51 Å
O ×1 at 0.1341 0.9219 0.7953; neighbours 1 P at 1.49 Å, 2 Na at 2.28–2.46 Å
O ×1 at 0.0742 0.8810 0.2073; neighbours 1 P at 1.49 Å, 2 Na at 2.28–2.45 Å
O ×1 at 0.9530 0.6021 0.2972; neighbours 1 P at 1.49 Å, 2 Na at 2.23–3.03 Å
O ×1 at 0.4136 0.0291 0.7005; neighbours 1 P at 1.49 Å, 2 Na at 2.27–2.60 Å
O ×1 at 0.9972 0.4305 0.6761; neighbours 1 P at 1.50 Å, 3 Na at 2.28–2.96 Å
O ×1 at 0.5724 0.0001 0.3241; neighbours 1 P at 1.50 Å, 3 Na at 2.33–2.81 Å
O ×1 at 0.9847 0.0208 0.5070; neighbours 2 Na at 2.87–3.02 Å
O ×1 at 0.8708 0.1756 0.7925; neighbours 1 P at 1.49 Å, 2 Na at 2.35–2.40 Å
O ×1 at 0.8297 0.1309 0.2098; neighbours 1 P at 1.48 Å, 2 Na at 2.34–2.39 Å
O ×1 at 0.7241 0.7165 0.7395; neighbours 1 P at 1.50 Å, 3 Na at 2.35–2.47 Å
O ×1 at 0.2865 0.2704 0.2590; neighbours 1 P at 1.50 Å, 3 Na at 2.39–2.45 Å
O ×1 at 0.5160 0.5822 0.2834; neighbours 1 P at 1.49 Å, 3 Na at 2.38–2.95 Å
O ×1 at 0.4173 0.4845 0.7221; neighbours 1 P at 1.48 Å, 3 Na at 2.32–2.93 Å
Volume 214.2 Å³ per formula unit, formation energy -1897 kJ/mol